# Polymorphs of CuYbSe2 (computed, from a machine-learned potential, ±7 meV/atom)

1) P-3m1, 82.7 Å³ per formula unit, energy above the lowest 71 meV/atom; a = 3.907 Å, c = 6.258 Å
   Yb (0.000, 0.000, 0.000): 6 Se at 2.80 Å
   Cu (0.000, 0.000, 0.500): 6 Se at 2.69 Å
   Se (0.333, 0.667, 0.735): 3 Cu at 2.69 Å, 3 Yb at 2.80 Å

2) P3m1, 89.2 Å³ per formula unit, energy above the lowest 0 meV/atom; a = 4.020 Å, c = 6.373 Å
   Yb (0.667, 0.333, 0.987): 6 Se at 2.75–2.87 Å
   Cu (0.000, 0.000, 0.379): 4 Se at 2.40–2.46 Å
   Se (0.000, 0.000, 0.756): 1 Cu at 2.40 Å, 3 Yb at 2.75 Å
   Se (0.333, 0.667, 0.253): 3 Cu at 2.46 Å, 3 Yb at 2.87 Å